Lowest-energy products of mixtures of solids, 0 K (computed)

Tb2O3 + Eu: no products of lower energy found
GeI2 + GaI3: no products of lower energy found
HfO2 + Mn: no products of lower energy found
EuI2 + PmI3: no products of lower energy found
YBr3 + Pa: no products of lower energy found
6 MoTe2 + 4 U → 3 Mo + Mo3Te4 + 4 UTe2   -852 ± 80 kJ/mol


Tb2O3 + Bi: no products of lower energy found

Sm2S3 + ReS2: no products of lower energy found

WBr6 + NiBr2: no products of lower energy found


Polymorphs of LiTb2P2O8 (±7 meV/atom)

a) C2, 154.0 Å³ per formula unit, energy above the lowest 0 meV/atom; a = 6.121 Å, b = 10.191 Å, c = 5.706 Å, β = 120.1 °
   Li: 4 O at 1.93 Å
   Tb: 8 O at 2.35–2.48 Å
   P: 4 O at 1.52–1.56 Å
   O: 1 P at 1.52–1.56 Å, 0 to 1 Li at 1.93 Å, 2 Tb at 2.35–2.48 Å
b) C2, 152.1 Å³ per formula unit, energy above the lowest 0 meV/atom; a = 9.045 Å, b = 7.045 Å, c = 6.109 Å, β = 128.6 °
   Li: 6 O at 1.96–2.21 Å
   Tb: 8 O at 2.31–2.50 Å
   P: 4 O at 1.53–1.56 Å
   O: 1 P at 1.53–1.56 Å, 0 to 1 Li at 1.96–2.21 Å, 2 Tb at 2.31–2.50 Å


Polymorphs of MgTb4P4O16 (±4 kcal/mol)

1) P1, 312.0 Å³ per formula unit, energy above the lowest 0.0 kcal/mol; a = 6.308 Å, b = 6.467 Å, c = 8.089 Å, α = 87.2 °, β = 72.1 °, γ = 83.5 °
   Tb: 7 to 8 O at 2.19–3.21 Å
   Mg: 5 O at 1.96–2.32 Å
   P: 3 to 4 O at 1.50–1.59 Å
   O: 0 to 1 P at 1.50–1.59 Å, 0 to 1 Mg at 1.96–2.32 Å, 1 to 3 Tb at 2.19–3.21 Å
2) P1, 324.0 Å³ per formula unit, energy above the lowest 49.0 kcal/mol; a = 6.294 Å, b = 6.659 Å, c = 7.766 Å, α = 87.9 °, β = 86.0 °, γ = 86.9 °
   Tb: 7 to 8 O at 2.24–2.97 Å
   Mg: 5 O at 1.99–2.36 Å
   P: 4 O at 1.50–1.58 Å
   O: 1 P at 1.50–1.58 Å, 1 to 3 Tb at 2.24–2.97 Å, 0 to 1 Mg at 1.99–2.36 Å


Polymorphs of TbPO4 (±4 kJ/mol)

a) I4_1/amd, 72.4 Å³ per formula unit, relative energy 0.0 kJ/mol; a = 6.917 Å, c = 6.050 Å
   Tb: 8 O at 2.32–2.39 Å
   P: 4 O at 1.54 Å
   O: 1 P at 1.54 Å, 2 Tb at 2.32–2.39 Å

b) Pmc2_1, 68.8 Å³ per formula unit, relative energy 69.8 kJ/mol; a = 7.854 Å, b = 4.578 Å, c = 7.656 Å
   Tb: 8 O at 2.31–2.57 Å
   P: 4 O at 1.51–1.56 Å
   O: 1 P at 1.51–1.56 Å, 2 Tb at 2.31–2.57 Å

c) P2_1/c, 68.2 Å³ per formula unit, relative energy 7.9 kJ/mol; a = 6.290 Å, b = 6.787 Å, c = 7.916 Å, β = 126.2 °
   Tb: 10 O at 2.34–3.18 Å
   P: 4 O at 1.53–1.54 Å
   O: 1 P at 1.53–1.54 Å, 2 to 3 Tb at 2.34–3.18 Å

d) I4_1/a, 65.2 Å³ per formula unit, relative energy 27.5 kJ/mol; a = 4.824 Å, c = 11.207 Å
   Tb: 8 O at 2.37–2.41 Å
   P: 4 O at 1.54 Å
   O: 1 P at 1.54 Å, 2 Tb at 2.37–2.41 Å


Polymorphs of Pb2Tb2O7 (±1.7 kcal/mol)

A) Fd-3m, 150.4 Å³ per formula unit, energy above the lowest 0.0 kcal/mol
   Tb: 8 O at 2.30–2.49 Å
   Pb: 6 O at 2.14 Å
   O: 2 Pb at 2.14 Å, 2 Tb at 2.49 Å
   O: 4 Tb at 2.30 Å
B) P4_12_12, 167.8 Å³ per formula unit, energy above the lowest 28.1 kcal/mol
   Tb: 7 O at 2.24–2.48 Å
   Pb: 5 O at 2.03–2.50 Å
   O: 2 Pb at 2.04–2.50 Å, 2 Tb at 2.33–2.39 Å
   O: 1 Pb at 2.10 Å, 3 Tb at 2.35–2.48 Å
   O: 1 Pb at 2.03 Å, 2 Tb at 2.24–2.28 Å
   O: 2 Pb at 2.08 Å


Crystal structures (±5 kJ/mol per atom)

### Tb3Pd20P6
Space group Fm-3m (No. 225), 116 atoms in the conventional cell
Cell: a = 12.098 Å
Tb ×8 at 0.7500 0.7500 0.2500
Tb ×4 at 0.5000 0.0000 0.5000
P ×24 at 0.7627 0.0000 0.5000
Pd ×32 at 0.8845 0.8845 0.3845
Pd ×48 at 0.5000 0.1732 0.6732
Volume 442.6 Å³ per formula unit, formation energy -2172 kJ/mol

---

### Sr2AgCd
Space group Fm-3m (No. 225), 16 atoms in the conventional cell
Cell: a = 7.908 Å
Sr ×8 at 0.2500 0.7500 0.2500
Cd ×4 at 0.0000 0.5000 0.0000
Ag ×4 at 0.5000 0.5000 0.0000
Volume 123.6 Å³ per formula unit, formation energy -83 kJ/mol

---

### Rb2NaLaCl6
Space group Fm-3m (No. 225), 40 atoms in the conventional cell
Cell: a = 10.818 Å
Rb ×8 at 0.7500 0.2500 0.7500
Na ×4 at 0.0000 0.0000 0.0000
La ×4 at 0.5000 0.0000 0.0000
Cl ×24 at 0.2533 0.0000 0.5000
Volume 316.5 Å³ per formula unit, formation energy -2318 kJ/mol

---

### Li6Mn3SbP6O24
Space group P1 (No. 1), 40 atoms in the conventional cell
Cell: a = 8.268 Å, b = 8.326 Å, c = 8.355 Å, α = 61.32 °, β = 65.23 °, γ = 88.89 °
Li ×1 at 0.8886 0.9735 0.1661
Li ×1 at 0.8115 0.6300 0.0932
Li ×1 at 0.5757 0.5564 0.9132
Li ×1 at 0.1791 0.3950 0.8945
Li ×1 at 0.2278 0.0952 0.4986
Li ×1 at 0.1288 0.7118 0.1936
Mn ×1 at 0.5387 0.8461 0.2970
Mn ×1 at 0.9818 0.6899 0.6514
Mn ×1 at 0.0144 0.3129 0.3387
Sb ×1 at 0.4617 0.1487 0.7044
P ×1 at 0.7306 0.5502 0.5144
P ×1 at 0.7281 0.2440 0.2184
P ×1 at 0.7903 0.9586 0.8075
P ×1 at 0.2347 0.0366 0.1774
P ×1 at 0.2723 0.7573 0.7761
P ×1 at 0.2876 0.4740 0.4619
O ×1 at 0.1648 0.5021 0.6375
O ×1 at 0.0546 0.8880 0.3027
O ×1 at 0.6878 0.7460 0.4247
O ×1 at 0.0651 0.6932 0.8693
O ×1 at 0.7875 0.5212 0.6737
O ×1 at 0.5524 0.4001 0.6279
O ×1 at 0.6766 0.0947 0.1825
O ×1 at 0.6737 0.4237 0.1175
O ×1 at 0.7559 0.7927 0.7858
O ×1 at 0.3831 0.9292 0.1797
O ×1 at 0.2683 0.1514 0.9462
O ×1 at 0.3468 0.8810 0.5430
O ×1 at 0.6432 0.1552 0.4604
O ×1 at 0.7926 0.8909 0.0115
O ×1 at 0.6323 0.0661 0.8106
O ×1 at 0.2319 0.1764 0.2434
O ×1 at 0.3538 0.5920 0.8577
O ×1 at 0.3059 0.8947 0.8499
O ×1 at 0.4740 0.6102 0.3304
O ×1 at 0.2044 0.4904 0.3255
O ×1 at 0.9353 0.2716 0.1497
O ×1 at 0.3163 0.2638 0.5583
O ×1 at 0.9682 0.0969 0.6241
O ×1 at 0.8738 0.5371 0.3327
Volume 446.1 Å³ per formula unit, formation energy -9410 kJ/mol


Crystal structures (±0.05 eV/atom)

### Tb3Pd8Sb4
Space group Fm-3m (No. 225), 120 atoms in the conventional cell
Cell: a = 13.072 Å
Tb ×24; neighbours 6 Sb at 2.95–3.58 Å, 8 Pd at 2.99–3.20 Å, 4 Tb at 4.17 Å
Sb ×4; neighbours 8 Pd at 2.69 Å, 6 Tb at 3.58 Å
Sb ×24; neighbours 8 Pd at 2.67–2.88 Å, 4 Tb at 3.28 Å
Sb ×4; neighbours 6 Tb at 2.95 Å
Pd ×32; neighbours 4 Sb at 2.69–2.88 Å, 6 Pd at 2.93–3.11 Å, 3 Tb at 2.99 Å
Pd ×32; neighbours 3 Sb at 2.67 Å, 6 Pd at 2.93–3.02 Å, 3 Tb at 3.20 Å
Volume 279.2 Å³ per formula unit, formation energy -0.957 eV/atom
Same arrangement of atoms: Er3Pd8Sb4, Ho3Pd8Sb4, Y3Pd8Sb4, Dy3Pd8Sb4

---

### TbPdSb
Space group P6_3/mmc (No. 194), 6 atoms in the conventional cell
Cell: a = 4.512 Å, c = 7.534 Å
Tb ×2; neighbours 6 Sb at 3.21 Å, 6 Pd at 3.21 Å, 8 Tb at 3.77–4.51 Å
Sb ×2; neighbours 3 Pd at 2.60 Å, 6 Tb at 3.21 Å
Pd ×2; neighbours 3 Sb at 2.60 Å, 6 Tb at 3.21 Å
Volume 66.4 Å³ per formula unit, formation energy -1.192 eV/atom
Same arrangement of atoms: NdCuSn, TmCuGe, CeNiSn, DyZnGa

---

### Tb2PdSb3
Space group R3m (No. 160), 18 atoms in the conventional cell
Cell: a = 4.214 Å, c = 29.810 Å
Tb ×3; neighbours 6 Sb at 3.03 Å, 3 Pd at 3.82 Å, 9 Tb at 4.21–4.38 Å
Tb ×3; neighbours 6 Sb at 3.04–3.17 Å, 1 Pd at 3.35 Å, 9 Tb at 4.21–4.38 Å
Sb ×3; neighbours 3 Pd at 2.77 Å, 3 Tb at 3.17 Å
Sb ×3; neighbours 3 Pd at 2.68 Å, 3 Tb at 3.03 Å
Sb ×3; neighbours 6 Tb at 3.04 Å
Pd ×3; neighbours 6 Sb at 2.68–2.77 Å, 4 Tb at 3.35–3.82 Å
Volume 152.8 Å³ per formula unit, formation energy -0.893 eV/atom